# Relaxed crystal structures (computed, from a machine-learned potential, ±0.03 eV/atom)

Li7CoMn4O12
Space group Cm (No. 8), 96 atoms in the conventional cell
Cell: a = 15.163 Å, b = 2.825 Å, c = 19.186 Å, β = 99.09 °
Li ×2 at 0.6640 0.0000 0.0004; neighbours 6 O at 2.05–2.11 Å
Li ×2 at 0.6707 0.0000 0.5006; neighbours 6 O at 2.07 Å
Li ×2 at 0.9161 0.5000 0.8746; neighbours 6 O at 2.04–2.13 Å
Li ×2 at 0.9255 0.5000 0.3764; neighbours 6 O at 2.02–2.34 Å
Li ×2 at 0.9158 0.0000 0.6231; neighbours 6 O at 2.01–2.13 Å
Li ×2 at 0.9099 0.0000 0.1240; neighbours 6 O at 2.01–2.32 Å
Li ×2 at 0.7418 0.5000 0.6205; neighbours 6 O at 2.06–2.18 Å
Li ×2 at 0.7334 0.5000 0.1193; neighbours 6 O at 2.07–2.29 Å
Li ×2 at 0.5974 0.5000 0.8817; neighbours 5 O at 1.98–2.18 Å
Li ×2 at 0.6015 0.5000 0.3808; neighbours 6 O at 2.05–2.29 Å
Li ×2 at 0.7440 0.0000 0.8780; neighbours 6 O at 1.95–2.24 Å
Li ×2 at 0.7513 0.0000 0.3753; neighbours 6 O at 1.98–2.20 Å
Li ×2 at 0.5852 0.0000 0.6238; neighbours 6 O at 1.98–2.18 Å
Li ×2 at 0.5830 0.0000 0.1241; neighbours 6 O at 1.98–2.19 Å
Mn ×2 at 0.5026 0.5000 0.0022; neighbours 6 O at 1.78–2.05 Å
Mn ×2 at 0.8313 0.5000 0.4970; neighbours 6 O at 1.77–2.06 Å
Mn ×2 at 0.8294 0.0000 0.2445; neighbours 6 O at 1.92–2.23 Å
Mn ×2 at 0.5052 0.0000 0.2556; neighbours 6 O at 1.93–2.23 Å
Mn ×2 at 0.5094 0.5000 0.5023; neighbours 6 O at 1.78–2.07 Å
Mn ×2 at 0.8257 0.5000 0.9985; neighbours 6 O at 1.77–2.06 Å
Mn ×2 at 0.8279 0.0000 0.7458; neighbours 6 O at 1.86–1.97 Å
Mn ×2 at 0.5018 0.0000 0.7510; neighbours 6 O at 1.92–2.22 Å
Co ×2 at 0.6672 0.5000 0.2499; neighbours 6 O at 1.92–1.95 Å
Co ×2 at 0.6651 0.5000 0.7534; neighbours 6 O at 2.01–2.14 Å
O ×2 at 0.5326 0.0000 0.9441; neighbours 2 Mn at 1.90 Å, 4 Li at 2.04–2.18 Å
O ×2 at 0.5412 0.0000 0.4451; neighbours 2 Mn at 1.90 Å, 4 Li at 2.02–2.17 Å
O ×2 at 0.8005 0.0000 0.5547; neighbours 2 Mn at 1.90 Å, 4 Li at 2.01–2.18 Å
O ×2 at 0.7942 0.0000 0.0560; neighbours 2 Mn at 1.90 Å, 4 Li at 2.01–2.16 Å
O ×2 at 0.8645 0.5000 0.6897; neighbours 3 Mn at 1.91–2.22 Å, 3 Li at 2.11–2.13 Å
O ×2 at 0.8705 0.5000 0.1894; neighbours 3 Mn at 1.92–2.23 Å, 3 Li at 2.04–2.29 Å
O ×2 at 0.9491 0.0000 0.8014; neighbours 3 Mn at 1.95–1.97 Å, 2 Li at 2.11 Å
O ×2 at 0.9645 0.0000 0.3109; neighbours 3 Mn at 1.93–2.23 Å, 3 Li at 2.04–2.29 Å
O ×2 at 0.7205 0.5000 0.9429; neighbours 1 Mn at 1.77 Å, 5 Li at 1.95–2.06 Å
O ×2 at 0.7258 0.5000 0.4417; neighbours 1 Mn at 1.77 Å, 5 Li at 1.98–2.07 Å
O ×2 at 0.6144 0.5000 0.5591; neighbours 1 Mn at 1.78 Å, 5 Li at 1.98–2.10 Å
O ×2 at 0.6083 0.5000 0.0576; neighbours 1 Mn at 1.78 Å, 5 Li at 1.98–2.07 Å
O ×2 at 0.8752 0.0000 0.9465; neighbours 3 Mn at 1.95–2.05 Å, 3 Li at 2.13–2.21 Å
O ×2 at 0.8815 0.0000 0.4451; neighbours 3 Mn at 1.95–2.07 Å, 3 Li at 2.11–2.20 Å
O ×2 at 0.9586 0.5000 0.5536; neighbours 3 Mn at 1.95–2.06 Å, 3 Li at 2.11–2.16 Å
O ×2 at 0.9534 0.5000 0.0548; neighbours 3 Mn at 1.95–2.06 Å, 3 Li at 2.12–2.19 Å
O ×2 at 0.7142 0.0000 0.6920; neighbours 1 Mn at 1.86 Å, 2 Co at 2.05 Å, 3 Li at 2.06–2.18 Å
O ×2 at 0.6976 0.0000 0.1900; neighbours 2 Co at 1.92 Å, 3 Li at 1.98–2.09 Å, 1 Mn at 2.10 Å
O ×2 at 0.6238 0.0000 0.8156; neighbours 3 Li at 1.98–2.02 Å, 2 Co at 2.01 Å, 1 Mn at 2.06 Å
O ×2 at 0.6368 0.0000 0.3098; neighbours 2 Co at 1.92 Å, 3 Li at 1.98–2.09 Å, 1 Mn at 2.10 Å
O ×2 at 0.5341 0.5000 0.6921; neighbours 2 Mn at 1.92 Å, 3 Li at 2.05–2.15 Å, 1 Co at 2.14 Å
O ×2 at 0.5453 0.5000 0.1995; neighbours 2 Mn at 1.93 Å, 1 Co at 1.95 Å, 3 Li at 2.16–2.32 Å
O ×2 at 0.7992 0.5000 0.8052; neighbours 2 Mn at 1.91 Å, 3 Li at 2.04–2.24 Å, 1 Co at 2.12 Å
O ×2 at 0.7890 0.5000 0.3003; neighbours 2 Mn at 1.93 Å, 1 Co at 1.95 Å, 3 Li at 2.16–2.34 Å
Volume 202.9 Å³ per formula unit, formation energy -2.087 eV/atom

---

AgCrZrS4
Space group P1 (No. 1), 28 atoms in the conventional cell
Cell: a = 6.311 Å, b = 7.301 Å, c = 12.315 Å, α = 79.15 °, β = 81.79 °, γ = 89.30 °
Zr ×1 at 0.7182 0.2810 0.2563; neighbours 6 S at 2.41–2.84 Å
Zr ×1 at 0.3049 0.7017 0.7416; neighbours 6 S at 2.41–2.80 Å
Zr ×1 at 0.7332 0.8743 0.0185; neighbours 6 S at 2.45–2.71 Å
Zr ×1 at 0.8110 0.4344 0.7381; neighbours 6 S at 2.37–2.80 Å
Cr ×1 at 0.2499 0.1222 0.9922; neighbours 6 S at 2.42–2.53 Å
Cr ×1 at 0.1733 0.5433 0.2367; neighbours 6 S at 2.33–2.62 Å
Cr ×1 at 0.8224 0.9603 0.7420; neighbours 6 S at 2.34–2.54 Å
Cr ×1 at 0.1790 0.9807 0.4262; neighbours 4 S at 2.14–2.40 Å
Ag ×1 at 0.6153 0.7703 0.3836; neighbours 4 S at 2.37–3.21 Å
Ag ×1 at 0.3883 0.2748 0.5460; neighbours 4 S at 2.45–2.57 Å
Ag ×1 at 0.3177 0.6237 0.9950; neighbours 6 S at 2.55–3.08 Å
Ag ×1 at 0.7232 0.4005 0.0006; neighbours 6 S at 2.66–2.91 Å
S ×1 at 0.0570 0.3302 0.1126; neighbours 2 Cr at 2.50–2.56 Å, 1 Zr at 2.56 Å, 2 Ag at 2.67–2.76 Å
S ×1 at 0.9347 0.6869 0.8637; neighbours 1 Cr at 2.42 Å, 3 Zr at 2.58–2.80 Å, 2 Ag at 2.66–3.08 Å
S ×1 at 0.0573 0.8469 0.1109; neighbours 1 Zr at 2.47 Å, 2 Cr at 2.47–2.62 Å, 1 Ag at 2.75 Å
S ×1 at 0.9544 0.1465 0.8719; neighbours 2 Cr at 2.52 Å, 2 Zr at 2.65–2.67 Å, 1 Ag at 2.91 Å
S ×1 at 0.7259 0.2276 0.6229; neighbours 1 Cr at 2.34 Å, 1 Zr at 2.37 Å, 1 Ag at 2.45 Å
S ×1 at 0.2534 0.7338 0.3592; neighbours 2 Cr at 2.14–2.34 Å, 1 Ag at 2.37 Å
S ×1 at 0.6749 0.7479 0.6407; neighbours 1 Cr at 2.43 Å, 2 Zr at 2.48–2.57 Å, 1 Ag at 3.21 Å
S ×1 at 0.3262 0.2784 0.3487; neighbours 2 Cr at 2.35–2.43 Å, 1 Ag at 2.51 Å, 1 Zr at 2.57 Å
S ×1 at 0.8418 0.0279 0.3867; neighbours 1 Cr at 2.26 Å, 1 Ag at 2.38 Å, 1 Zr at 2.41 Å
S ×1 at 0.1571 0.9786 0.6228; neighbours 2 Cr at 2.38–2.40 Å, 1 Zr at 2.52 Å, 1 Ag at 2.57 Å
S ×1 at 0.8495 0.4998 0.3561; neighbours 1 Cr at 2.33 Å, 1 Zr at 2.41 Å, 1 Ag at 2.50 Å
S ×1 at 0.1656 0.5089 0.6290; neighbours 2 Zr at 2.41–2.45 Å, 1 Ag at 2.48 Å
S ×1 at 0.4648 0.9337 0.8692; neighbours 2 Cr at 2.49–2.54 Å, 1 Ag at 2.59 Å, 2 Zr at 2.65–2.80 Å
S ×1 at 0.5186 0.0912 0.1160; neighbours 1 Cr at 2.42 Å, 2 Zr at 2.45–2.84 Å, 1 Ag at 2.67 Å
S ×1 at 0.4314 0.3957 0.8628; neighbours 1 Cr at 2.49 Å, 2 Ag at 2.57–2.68 Å, 2 Zr at 2.63–2.64 Å
S ×1 at 0.5508 0.5988 0.1501; neighbours 1 Cr at 2.47 Å, 2 Zr at 2.51–2.72 Å, 2 Ag at 2.55–2.66 Å
Volume 137.9 Å³ per formula unit, formation energy -0.940 eV/atom

# Relaxed crystal structures (±5 kJ/mol per atom)

YbAg2
Space group I4/mmm (No. 139), 6 atoms in the conventional cell
Cell: a = 3.657 Å, c = 9.536 Å
Yb ×2; neighbours 10 Ag at 3.08 Å, 4 Yb at 3.66 Å
Ag ×4; neighbours 5 Ag at 2.93–3.38 Å, 5 Yb at 3.08 Å
Volume 63.8 Å³ per formula unit, formation energy -58 kJ/mol
Same arrangement of atoms: OsAl2, TbAg2, ReSi2, TbAu2

---

LiFeAs
Space group P4/nmm (No. 129), 6 atoms in the conventional cell
Cell: a = 3.731 Å, c = 6.366 Å
Li ×2; neighbours 5 As at 2.64–2.72 Å, 4 Fe at 2.88 Å
Fe ×2; neighbours 4 As at 2.42 Å, 4 Fe at 2.64 Å, 4 Li at 2.88 Å
As ×2; neighbours 4 Fe at 2.42 Å, 5 Li at 2.64–2.72 Å
Volume 44.3 Å³ per formula unit, formation energy -133 kJ/mol

---

Ce2PdPtAl2
Space group Pmc2_1 (No. 26), 12 atoms in the conventional cell
Cell: a = 4.452 Å, b = 7.811 Å, c = 7.109 Å
Ce ×2; neighbours 2 Pt at 2.90–3.77 Å, 4 Pd at 3.04–3.20 Å, 6 Al at 3.12–3.41 Å, 6 Ce at 3.63–4.45 Å
Ce ×2; neighbours 2 Pd at 2.88–3.81 Å, 4 Pt at 3.09–3.18 Å, 6 Al at 3.12–3.32 Å, 6 Ce at 3.63–4.45 Å
Al ×2; neighbours 2 Pt at 2.61–2.67 Å, 2 Pd at 2.69 Å, 6 Ce at 3.12–3.41 Å
Al ×2; neighbours 2 Pd at 2.62–2.73 Å, 2 Pt at 2.65 Å, 6 Ce at 3.12–3.33 Å
Pd ×2; neighbours 4 Al at 2.62–2.73 Å, 6 Ce at 2.88–3.81 Å
Pt ×2; neighbours 4 Al at 2.61–2.67 Å, 6 Ce at 2.90–3.77 Å
Volume 123.6 Å³ per formula unit, formation energy -557 kJ/mol

---

Fe2P2N2Cl2O6F3
Space group Pbcm (No. 57), 68 atoms in the conventional cell
Cell: a = 8.228 Å, b = 7.205 Å, c = 19.902 Å
Fe ×4; neighbours 2 O at 1.78 Å, 2 Cl at 2.11 Å
Fe ×4; neighbours 2 F at 1.95 Å, 4 O at 1.98 Å
P ×8; neighbours 3 O at 1.49–1.56 Å, 1 F at 1.53 Å
N ×8
Cl ×4; neighbours 1 Fe at 2.12 Å
Cl ×4; neighbours 1 Fe at 2.11 Å
O ×8; neighbours 1 P at 1.49 Å, 1 Fe at 1.98 Å
O ×8; neighbours 1 P at 1.49 Å, 1 Fe at 1.98 Å
O ×8; neighbours 1 P at 1.56 Å, 1 Fe at 1.78 Å
F ×8; neighbours 1 P at 1.53 Å
F ×4; neighbours 2 Fe at 1.95 Å
Volume 294.9 Å³ per formula unit, formation energy -1961 kJ/mol